Crystal structures of AlInSb2 (computed, ±7 meV/atom)

a) P-4m2, 124.5 Å³ per formula unit, relative energy 0 meV/atom; a = 4.451 Å, c = 6.286 Å
   Al (0.500, 0.500, 0.000): 4 Sb at 2.67 Å
   In (0.000, 0.000, 0.500): 4 Sb at 2.78 Å
   Sb (0.500, 0.000, 0.235): 2 Al at 2.67 Å, 2 In at 2.78 Å
b) R3m, 124.7 Å³ per formula unit, relative energy 6 meV/atom; a = 4.451 Å, c = 21.813 Å
   Al (0.667, 0.333, 0.333): 4 Sb at 2.65–2.70 Å
   In (0.333, 0.667, 0.167): 4 Sb at 2.76–2.80 Å
   Sb (0.000, 0.000, 0.121): 1 Al at 2.65 Å, 3 In at 2.76 Å
   Sb (0.333, 0.667, 0.295): 3 Al at 2.70 Å, 1 In at 2.80 Å